Lowest-energy products of mixtures of solids, 0 K (calculated, from a machine-learned potential)

US3 + PtS2: no products of lower energy found
GeS2 + 2 Pt ⟶ PtS + PtGeS   -1.45 ± 0.17 eV
Nb2O5 + CO2: no products of lower energy found
ThF4 + TlF3: no products of lower energy found

---

US3 + 2 Sc = 2 ScS + US
Formation energies (eV): US3 -5.69; Sc 0.00; ScS -4.17; US -3.56.
ΔE = 2×(-4.17) + 1×(-3.56) − 1×(-5.69) − 2×(0.00) = -6.21 ± 0.5 eV

As2S3 + 3 Eu = 2 As + 3 EuS
Formation energies (eV): As2S3 -0.914; Eu 0.000; As 0.000; EuS -4.955.
ΔE = 2×(0.000) + 3×(-4.955) − 1×(-0.914) − 3×(0.000) ≈ -13.95 ± 0.3 eV

BaBr2 + Eu: no products of lower energy found

ErCl3 + Gd = Er + GdCl3
Formation energies (eV): ErCl3 -10.05; Gd 0.00; Er 0.00; GdCl3 -10.53.
ΔE = 1×(0.00) + 1×(-10.53) − 1×(-10.05) − 1×(0.00) = -0.48 ± 0.1 eV

In2S3 + 3 Tb2S3 = 2 Tb3InS6
Formation energies (eV): In2S3 -3.7075; Tb2S3 -11.9814; Tb3InS6 -19.9178.
ΔE = 2×(-19.9178) − 1×(-3.7075) − 3×(-11.9814) ≈ -0.18 ± 0.5 eV

TbBr3 + AgBr: no products of lower energy found

SiO2 + Re2O7: no products of lower energy found

SnF4 + YF3 = YSnF7
Formation energies (eV): SnF4 -12.912; YF3 -17.974; YSnF7 -31.546.
ΔE = 1×(-31.546) − 1×(-12.912) − 1×(-17.974) ≈ -0.66 ± 0.07 eV

2 Er2O3 + Sb2O5 = Er3SbO7 + ErSbO4
Formation energies (eV): Er2O3 -19.69; Sb2O5 -10.55; Er3SbO7 -36.64; ErSbO4 -16.36.
ΔE = 1×(-36.64) + 1×(-16.36) − 2×(-19.69) − 1×(-10.55) = -3.07 ± 0.3 eV

TcCl4 + 2 Co = Tc + 2 CoCl2
Formation energies (eV): TcCl4 -4.031; Co 0.000; Tc 0.000; CoCl2 -3.254.
ΔE = 1×(0.000) + 2×(-3.254) − 1×(-4.031) − 2×(0.000) ≈ -2.48 ± 0.14 eV

---

US3 + 2 Tb → 2 TbS + US
Formation energies (kJ/mol): US3 -549.1; Tb 0.0; TbS -444.4; US -343.1.
ΔE = 2×(-444.4) + 1×(-343.1) − 1×(-549.1) − 2×(0.0) ≈ -683 ± 50 kJ/mol

DyF3 + W: no products of lower energy found

---

US3 + 6 Na -> U + 3 Na2S   -135 ± 20 kcal/mol
RbI + GaI3: no products of lower energy found
CoBr2 + 2 Rb -> Co + 2 RbBr   -137 ± 2 kcal/mol
FeCl2 + Be -> Fe + BeCl2   -37 ± 1.8 kcal/mol
LaF3 + Cd: no products of lower energy found
HoF3 + Pt: no products of lower energy found

---

U3L3Sb4 (I-43d), L = Ni, Pd and Pt (±6 kJ/mol per atom)

{"compound": "U3Ni3Sb4", "a (Å)": "9.355", "energy of formation (kJ/mol)": "-706"}
{"compound": "U3Pd3Sb4", "a (Å)": "9.653", "energy of formation (kJ/mol)": "-781"}
{"compound": "U3Pt3Sb4", "a (Å)": "9.673", "energy of formation (kJ/mol)": "-831"}

---

USb2F15 polymorphs (±7 meV/atom)

A) P2_1/c, 282.4 Å³ per formula unit, relative energy 0 meV/atom
   U: 8 F at 1.98–2.67 Å
   Sb: 6 F at 1.83–2.04 Å
   F: 0 to 2 Sb at 1.83–2.04 Å, 0 to 1 U at 1.98–2.67 Å
B) P2_1/c, 291.8 Å³ per formula unit, relative energy 114 meV/atom
   U: 9 F at 2.02–2.99 Å
   Sb: 6 F at 1.83–2.02 Å
   F: 0 to 2 U at 2.02–2.99 Å, 0 to 2 Sb at 1.83–2.02 Å

---

ScUS2 polymorphs

a) P4/mmm, 77.0 Å³ per formula unit, energy above the lowest 11 meV/atom; a = 3.792 Å, c = 5.352 Å
   Sc (0.000, 0.000, 0.500): 6 S at 2.68 Å
   U (0.500, 0.500, 0.000): 6 S at 2.68 Å
   S (0.500, 0.500, 0.500): 2 U at 2.68 Å, 4 Sc at 2.68 Å
   S (0.000, 0.000, 0.000): 2 Sc at 2.68 Å, 4 U at 2.68 Å

b) I4_1/amd, 76.8 Å³ per formula unit, energy above the lowest 0 meV/atom; a = 5.372 Å, c = 10.652 Å; origin choice 2
   Sc (0.500, 0.750, 0.375): 6 S at 2.58–2.69 Å
   U (0.500, 0.750, 0.875): 6 S at 2.69–2.75 Å
   S (0.000, 0.750, 0.367): 3 Sc at 2.58–2.69 Å, 3 U at 2.69–2.75 Å

---

Lowest-energy products of mixtures of solids, 0 K

USe3 + IrSe2: no products of lower energy found
EuI2 + Zr: no products of lower energy found
Rb2Se + H2Se -> H2 + 2 RbSe   −17 ± 7 kcal/mol
SrF2 + V: no products of lower energy found
PbS + Hg: no products of lower energy found
SnCl2 + NdCl3: no products of lower energy found
Ac2S3 + Sn: no products of lower energy found
SiO2 + CdO -> CdSiO3   −5 ± 1.9 kcal/mol
TbBr3 + GaBr3: no products of lower energy found
Yb2Se3 + U -> USe + 2 YbSe   −42 ± 5 kcal/mol

---

3 USe3 + 4 Bi → Bi4Se3 + 3 USe2
Formation energies (kcal/mol): USe3 -115.3; Bi 0.0; Bi4Se3 -38.3; USe2 -107.8.
ΔE = 1×(-38.3) + 3×(-107.8) − 3×(-115.3) − 4×(0.0) ≈ -16 ± 14 kcal/mol

SnI4 + NiI2: no products of lower energy found

27 ZrBr4 + 36 Ga → 21 GaBr2 + 22 ZrBr3 + 5 ZrGa3
Formation energies (kcal/mol): ZrBr4 -166.56; Ga 0.00; GaBr2 -62.03; ZrBr3 -144.43; ZrGa3 -52.69.
ΔE = 21×(-62.03) + 22×(-144.43) + 5×(-52.69) − 27×(-166.56) − 36×(0.00) ≈ -246 ± 18 kcal/mol

CuF2 + 2 Li → Cu + 2 LiF
Formation energies (kcal/mol): CuF2 -129; Li 0; Cu 0; LiF -148.
ΔE = 1×(0) + 2×(-148) − 1×(-129) − 2×(0) = -167 ± 2 kcal/mol

TiO2 + Np2O5: no products of lower energy found

AsBr3 + NdBr3: no products of lower energy found

---

USe3 + Na2Se: no products of lower energy found

Cr2Se3 + Nd2Se3 -> 2 NdCrSe3
Formation energies (kcal/mol): Cr2Se3 -83.4; Nd2Se3 -254.3; NdCrSe3 -171.9.
ΔE = 2×(-171.9) − 1×(-83.4) − 1×(-254.3) ≈ -6 ± 7 kcal/mol

2 TlCl + Zn -> 2 Tl + ZnCl2
Formation energies (kcal/mol): TlCl -48; Zn 0; Tl 0; ZnCl2 -100.
ΔE = 2×(0) + 1×(-100) − 2×(-48) − 1×(0) = -4 ± 2 kcal/mol

BN + Zn: no products of lower energy found

NdN + GaN: no products of lower energy found

GdCl3 + Pa: no products of lower energy found

US3 + 2 Ag -> Ag2S + US2
Formation energies (kcal/mol): US3 -131; Ag 0; Ag2S -7; US2 -127.
ΔE = 1×(-7) + 1×(-127) − 1×(-131) − 2×(0) = -3 ± 12 kcal/mol

PdI2 + GaI3: no products of lower energy found

TiS2 + PtS: no products of lower energy found

3 SnSe2 + 4 Er -> 3 Sn + 2 Er2Se3
Formation energies (kcal/mol): SnSe2 -30; Er 0; Sn 0; Er2Se3 -249.
ΔE = 3×(0) + 2×(-249) − 3×(-30) − 4×(0) = -408 ± 11 kcal/mol